Relaxed crystal structures (computed, ±1.5 kcal/mol per atom)

Tm6Cu16Al7
Space group Fm-3m (No. 225), 116 atoms in the conventional cell
Cell: a = 12.179 Å
Tm ×24 at 0.2897 0.0000 0.5000; neighbours 8 Cu at 2.93–3.01 Å, 5 Al at 3.08–3.53 Å, 4 Tm at 3.62 Å
Al ×24 at 0.0000 0.7500 0.2500; neighbours 8 Cu at 2.49–2.67 Å, 4 Tm at 3.08 Å
Al ×4 at 0.5000 0.5000 0.5000; neighbours 8 Cu at 2.55 Å, 6 Tm at 3.53 Å
Cu ×32 at 0.8270 0.3270 0.3270; neighbours 3 Al at 2.49 Å, 6 Cu at 2.65 Å, 3 Tm at 3.01 Å
Cu ×32 at 0.6211 0.1211 0.1211; neighbours 4 Al at 2.55–2.67 Å, 6 Cu at 2.66–2.95 Å, 3 Tm at 2.93 Å
Volume 451.6 Å³ per formula unit, formation energy −257 kcal/mol
Same arrangement of atoms: Nb6Co16Ge7, Ta6Co16Ge7, Ti6Ni16Ge7, Zr6Cu16Al7

---

TmCu4Al
Space group P-6m2 (No. 187), 6 atoms in the conventional cell
Cell: a = 5.098 Å, c = 4.034 Å
Tm ×1 at 0.3333 0.6667 0.5000; neighbours 15 Cu at 2.94–3.25 Å, 3 Al at 2.94 Å, 2 Tm at 4.03 Å
Al ×1 at 0.6667 0.3333 0.5000; neighbours 9 Cu at 2.50–2.94 Å, 3 Tm at 2.94 Å
Cu ×1 at 0.0000 0.0000 0.5000; neighbours 6 Cu at 2.49 Å, 3 Tm at 2.94 Å, 3 Al at 2.94 Å
Cu ×3 at 0.3319 0.1659 0.0000; neighbours 6 Cu at 2.49–2.56 Å, 2 Al at 2.50 Å, 4 Tm at 3.25 Å
Volume 90.8 Å³ per formula unit, formation energy −33 kcal/mol
Same arrangement of atoms: SmCu4Al, ErNi4Al, DyNi4Al, PrCu4Al

---

TmCuAl
Space group P-62m (No. 189), 9 atoms in the conventional cell
Cell: a = 6.918 Å, c = 3.972 Å
Tm ×3 at 0.5841 0.0000 0.5000; neighbours 5 Cu at 2.88 Å, 6 Al at 3.11–3.19 Å, 6 Tm at 3.60–3.97 Å
Al ×3 at 0.2381 0.0000 0.0000; neighbours 4 Cu at 2.58–2.70 Å, 2 Al at 2.85 Å, 6 Tm at 3.11–3.19 Å
Cu ×1 at 0.0000 0.0000 0.5000; neighbours 6 Al at 2.58 Å, 3 Tm at 2.88 Å
Cu ×2 at 0.3333 0.6667 0.0000; neighbours 3 Al at 2.70 Å, 6 Tm at 2.88 Å
Volume 54.9 Å³ per formula unit, formation energy −33 kcal/mol
Same arrangement of atoms: LiLuGe, ErNiZn, LiNdGe, CeIrSn

---

UCu4Al8
Space group I4/mmm (No. 139), 26 atoms in the conventional cell
Cell: a = 8.774 Å, c = 5.106 Å
U ×2 at 0.5000 0.5000 0.5000; neighbours 12 Al at 3.04–3.19 Å, 8 Cu at 3.35 Å
Al ×8 at 0.8467 0.5000 0.5000; neighbours 4 Cu at 2.68 Å, 5 Al at 2.69–2.82 Å, 1 U at 3.04 Å
Al ×8 at 0.2822 0.5000 0.0000; neighbours 4 Cu at 2.55 Å, 6 Al at 2.70–2.82 Å, 2 U at 3.19 Å
Cu ×8 at 0.2500 0.2500 0.7500; neighbours 2 Cu at 2.55 Å, 8 Al at 2.55–2.68 Å, 2 U at 3.35 Å
Volume 196.5 Å³ per formula unit, formation energy −78 kcal/mol
Same arrangement of atoms: GdFe4Ga8, ErCr4Al8, GdCr4Al8, YbCu4Al8

---

UCu3Al2
Space group P6/mmm (No. 191), 6 atoms in the conventional cell
Cell: a = 5.284 Å, c = 3.950 Å
U ×1 at 0.0000 0.0000 0.0000; neighbours 6 Al at 3.05 Å, 12 Cu at 3.30 Å, 2 U at 3.95 Å
Al ×2 at 0.6667 0.3333 0.0000; neighbours 6 Cu at 2.50 Å, 3 U at 3.05 Å
Cu ×3 at 0.0000 0.5000 0.5000; neighbours 4 Al at 2.50 Å, 4 Cu at 2.64 Å, 4 U at 3.30 Å
Volume 95.5 Å³ per formula unit, formation energy −18 kcal/mol
Same arrangement of atoms: NdPt3Ga2, CePt3Al2, EuAg3Al2, PrNi3Al2

---

U2Cu7Al3
Space group P2/m (No. 10), 12 atoms in the conventional cell
Cell: a = 5.082 Å, b = 4.134 Å, c = 8.853 Å, β = 91.05 °
U ×2 at 0.7553 0.0000 0.7490; neighbours 12 Cu at 2.92–3.32 Å, 6 Al at 3.24–3.31 Å, 2 U at 4.13 Å
Al ×2 at 0.2645 0.5000 0.7435; neighbours 7 Cu at 2.48–2.57 Å, 1 Al at 2.66 Å, 4 U at 3.24–3.31 Å
Al ×1 at 0.0000 0.5000 0.0000; neighbours 6 Cu at 2.54–2.56 Å, 2 Al at 2.66 Å, 4 U at 3.26 Å
Cu ×2 at 0.7426 0.0000 0.0835; neighbours 5 Cu at 2.51–3.03 Å, 4 Al at 2.56 Å, 3 U at 2.93–2.96 Å
Cu ×2 at 0.2508 0.0000 0.5806; neighbours 2 Al at 2.52 Å, 7 Cu at 2.52–2.97 Å, 3 U at 2.92–2.95 Å
Cu ×1 at 0.5000 0.5000 0.5000; neighbours 2 Al at 2.48 Å, 6 Cu at 2.53 Å, 4 U at 3.27 Å
Cu ×1 at 0.5000 0.5000 0.0000; neighbours 4 Cu at 2.51 Å, 4 Al at 2.54 Å, 4 U at 3.32 Å
Cu ×1 at 0.0000 0.5000 0.5000; neighbours 2 Al at 2.52 Å, 6 Cu at 2.52–2.54 Å, 4 U at 3.28 Å
Volume 186.0 Å³ per formula unit, formation energy −49 kcal/mol

---

YCuAl
Space group P-62m (No. 189), 9 atoms in the conventional cell
Cell: a = 7.016 Å, c = 3.999 Å
Y ×3 at 0.0000 0.4145 0.5000; neighbours 5 Cu at 2.91 Å, 6 Al at 3.17–3.22 Å, 6 Y at 3.66–4.00 Å
Al ×3 at 0.0000 0.7644 0.0000; neighbours 4 Cu at 2.59–2.75 Å, 2 Al at 2.86 Å, 6 Y at 3.17–3.22 Å
Cu ×2 at 0.3333 0.6667 0.0000; neighbours 3 Al at 2.75 Å, 6 Y at 2.91 Å
Cu ×1 at 0.0000 0.0000 0.5000; neighbours 6 Al at 2.59 Å, 3 Y at 2.91 Å
Volume 56.8 Å³ per formula unit, formation energy −33 kcal/mol
Same arrangement of atoms: MgYAg, MgTbPd, SmAgSi, DyAgGe

---

Y3Cu2Al7
Space group R-3m (No. 166), 36 atoms in the conventional cell
Cell: a = 5.468 Å, c = 25.321 Å
Y ×3 at 0.0000 0.0000 0.0000; neighbours 6 Cu at 3.16 Å, 12 Al at 3.38 Å, 2 Y at 3.59 Å
Y ×6 at 0.3333 0.6667 0.8085; neighbours 12 Al at 3.17–3.25 Å, 4 Y at 3.40–3.59 Å
Al ×18 at 0.3271 0.1635 0.7454; neighbours 2 Cu at 2.52–2.56 Å, 5 Al at 2.68–2.79 Å, 5 Y at 3.17–3.38 Å
Al ×3 at 0.6667 0.3333 0.8333; neighbours 6 Al at 2.75 Å, 6 Y at 3.22 Å
Cu ×6 at 0.6667 0.3333 0.6687; neighbours 6 Al at 2.52–2.56 Å, 3 Y at 3.16 Å, 3 Cu at 3.16 Å
Volume 218.6 Å³ per formula unit, formation energy −145 kcal/mol
Same arrangement of atoms: Ca3Ag2Al7, Gd3Ag2Al7, Ca3Cu2Al7